Crystal structures of Na3SmV2O8 (calculated, ±7 meV/atom)

A) C2/c, 188.2 Å³ per formula unit, energy above the lowest 0 meV/atom
   Na: 6 O at 2.27–2.97 Å
   Sm: 8 O at 2.29–3.10 Å
   V: 4 O at 1.68–1.74 Å
   O: 1 V at 1.68–1.74 Å, 1 to 4 Na at 2.27–2.97 Å, 0 to 2 Sm at 2.29–3.10 Å

B) P1, 189.5 Å³ per formula unit, energy above the lowest 32 meV/atom
   Na: 6 to 8 O at 2.21–3.02 Å
   Sm: 8 O at 2.33–3.20 Å
   V: 4 O at 1.67–1.75 Å
   O: 1 V at 1.67–1.75 Å, 1 to 4 Na at 2.21–3.02 Å, 0 to 2 Sm at 2.33–3.20 Å


Crystal structures of Na3Sn (±0.6 kcal/mol)

a) I4/mmm, 109.5 Å³ per formula unit, energy above the lowest 0.0 kcal/mol
   Na: 4 Sn at 3.37 Å, 8 Na at 3.37–3.42 Å
   Na: 8 Na at 3.37 Å, 4 Sn at 3.42 Å
   Sn: 12 Na at 3.37–3.42 Å
b) Fm-3m, 109.2 Å³ per formula unit, energy above the lowest 1.0 kcal/mol
   Na: 10 Na at 3.29–3.79 Å, 4 Sn at 3.29 Å
   Na: 8 Na at 3.29 Å, 6 Sn at 3.79 Å
   Sn: 14 Na at 3.29–3.79 Å


Crystal structures of Na3Sn2Si2PO12 (±3 kcal/mol)

A) Cc, 250.4 Å³ per formula unit, relative energy 0.5 kcal/mol; a = 15.386 Å, b = 8.896 Å, c = 8.958 Å, β = 125.2 °
   Na: 6 to 8 O at 2.34–2.95 Å
   Si: 4 O at 1.60–1.64 Å
   Sn: 6 O at 1.95–2.14 Å
   P: 4 O at 1.52–1.54 Å
   O: 0 to 1 P at 1.52–1.54 Å, 1 Sn at 1.95–2.14 Å, 1 to 3 Na at 2.34–2.95 Å, 0 to 1 Si at 1.60–1.64 Å

B) Cc, 250.3 Å³ per formula unit, relative energy 0.0 kcal/mol; a = 15.390 Å, b = 8.898 Å, c = 8.934 Å, β = 125.1 °
   Na: 6 to 8 O at 2.32–2.86 Å
   Si: 4 O at 1.61–1.64 Å
   Sn: 6 O at 1.95–2.16 Å
   P: 4 O at 1.52–1.54 Å
   O: 0 to 1 Si at 1.61–1.64 Å, 1 Sn at 1.95–2.16 Å, 0 to 3 Na at 2.32–2.86 Å, 0 to 1 P at 1.52–1.54 Å


Crystal structures of Na3SrCPO7 (±2 kcal/mol)

A) P2_1, 163.2 Å³ per formula unit, relative energy 0.0 kcal/mol; a = 5.260 Å, b = 6.843 Å, c = 9.070 Å, β = 91.4 °
   Na: 6 to 7 O at 2.24–2.93 Å
   Sr: 9 O at 2.49–2.98 Å
   P: 4 O at 1.53 Å
   C: 3 O at 1.28–1.30 Å
   O: 0 to 1 P at 1.53 Å, 1 to 4 Na at 2.24–2.93 Å, 1 to 2 Sr at 2.49–2.98 Å, 0 to 1 C at 1.28–1.30 Å

B) P2_1/m, 171.4 Å³ per formula unit, relative energy 2.4 kcal/mol; a = 5.125 Å, b = 7.166 Å, c = 9.335 Å, β = 90.3 °
   Na: 6 O at 2.32–2.63 Å
   Sr: 7 O at 2.42–2.72 Å
   P: 4 O at 1.53–1.55 Å
   C: 3 O at 1.28 Å
   O: 0 to 1 C at 1.28 Å, 2 to 4 Na at 2.32–2.63 Å, 0 to 2 Sr at 2.42–2.72 Å, 0 to 1 P at 1.53–1.55 Å


Crystal structures of Na3TaSi3GeO12 (±13 kJ/mol)

a) Cc, 239.3 Å³ per formula unit, energy above the lowest 2.8 kJ/mol
   Na: 6 to 8 O at 2.26–2.95 Å
   Ta: 6 O at 1.87–2.05 Å
   Si: 4 O at 1.59–1.65 Å
   Ge: 6 O at 1.82–1.96 Å
   O: 1 Si at 1.59–1.65 Å, 0 to 1 Ge at 1.82–1.96 Å, 0 to 3 Na at 2.26–2.95 Å, 0 to 1 Ta at 1.87–2.05 Å
b) Cc, 240.0 Å³ per formula unit, energy above the lowest 0.0 kJ/mol
   Na: 6 to 8 O at 2.27–3.01 Å
   Ta: 6 O at 1.88–2.02 Å
   Si: 4 O at 1.60–1.65 Å
   Ge: 6 O at 1.84–1.97 Å
   O: 1 Si at 1.60–1.65 Å, 0 to 1 Ge at 1.84–1.97 Å, 0 to 3 Na at 2.27–3.01 Å, 0 to 1 Ta at 1.88–2.02 Å


Crystal structures of Na3TbTi2Nb2O12 (±3 kcal/mol)

1) P1, 226.7 Å³ per formula unit, relative energy 3.2 kcal/mol
   Na: 9 to 10 O at 2.28–3.04 Å
   Tb: 10 O at 2.30–3.23 Å
   Ti: 6 O at 1.81–2.15 Å
   Nb: 6 O at 1.84–2.16 Å
   O: 1 Ti at 1.81–2.15 Å, 1 Nb at 1.84–2.16 Å, 1 to 4 Na at 2.28–3.04 Å, 0 to 2 Tb at 2.30–3.23 Å

2) Pmc2_1, 226.7 Å³ per formula unit, relative energy 0.0 kcal/mol
   Na: 9 O at 2.31–3.02 Å
   Tb: 9 O at 2.33–3.14 Å
   Ti: 6 O at 1.83–2.16 Å
   Nb: 6 O at 1.87–2.10 Å
   O: 0 to 2 Ti at 1.83–2.16 Å, 0 to 3 Tb at 2.33–3.14 Å, 0 to 2 Nb at 1.87–2.10 Å, 0 to 3 Na at 2.31–3.02 Å